## Crystal structures (computed, from a machine-learned potential, ±3 kJ/mol per atom)

### Na3Sn2Ta2Si3P3O24
Space group P1 (No. 1), 111 atoms in the conventional cell
Cell: a = 8.724 Å, b = 8.744 Å, c = 22.150 Å, α = 90.03 °, β = 90.03 °, γ = 119.83 °
Na: neighbours 6 to 8 O at 2.30–3.04 Å
Ta: neighbours 6 O at 1.89–2.07 Å
Si: neighbours 4 O at 1.59–1.66 Å
Sn: neighbours 6 O at 1.94–2.13 Å
P: neighbours 4 O at 1.51–1.54 Å
O: neighbours 0 to 1 P at 1.51–1.54 Å, 0 to 1 Ta at 1.89–2.07 Å, 0 to 1 Si at 1.59–1.66 Å, 0 to 2 Na at 2.30–3.04 Å, 0 to 1 Sn at 1.94–2.13 Å
Volume 488.6 Å³ per formula unit, formation energy -9666 kJ/mol

---

### NaSnTaSiP2O12
Space group Cc (No. 9), 216 atoms in the conventional cell
Cell: a = 15.036 Å, b = 8.685 Å, c = 22.174 Å, β = 90.14 °
Na ×4 at 0.4933 0.4995 0.5027; neighbours 6 O at 2.34–2.60 Å
Na ×4 at 0.8317 0.4927 0.1690; neighbours 6 O at 2.33–2.56 Å
Na ×4 at 0.1668 0.4999 0.8358; neighbours 6 O at 2.33–2.55 Å
Ta ×4 at 0.0001 0.9977 0.3567; neighbours 6 O at 1.90–2.01 Å
Ta ×4 at 0.8330 0.5025 0.0233; neighbours 6 O at 1.89–2.00 Å
Ta ×4 at 0.1688 0.4954 0.6901; neighbours 6 O at 1.86–2.05 Å
Si ×4 at 0.6462 0.6430 0.7488; neighbours 4 O at 1.58–1.65 Å
Si ×4 at 0.8317 0.2067 0.4157; neighbours 4 O at 1.58–1.64 Å
Si ×4 at 0.3139 0.6445 0.0825; neighbours 4 O at 1.58–1.65 Å
Sn ×4 at 0.5010 0.5004 0.6450; neighbours 6 O at 1.93–2.06 Å
Sn ×4 at 0.8325 0.4960 0.3116; neighbours 6 O at 1.92–2.06 Å
Sn ×4 at 0.1690 0.4994 0.9782; neighbours 6 O at 1.93–2.05 Å
P ×4 at 0.0013 0.7112 0.7504; neighbours 4 O at 1.51–1.55 Å
P ×4 at 0.8564 0.1484 0.7502; neighbours 4 O at 1.51–1.54 Å
P ×4 at 0.9774 0.6419 0.4170; neighbours 4 O at 1.51–1.54 Å
P ×4 at 0.6885 0.6445 0.4162; neighbours 4 O at 1.51–1.54 Å
P ×4 at 0.1652 0.2109 0.0826; neighbours 4 O at 1.51–1.55 Å
P ×4 at 0.0227 0.6430 0.0835; neighbours 4 O at 1.51–1.54 Å
O ×4 at 0.9873 0.8069 0.6943; neighbours 1 P at 1.51 Å, 1 Sn at 2.02 Å
O ×4 at 0.6016 0.5818 0.6887; neighbours 1 Si at 1.58 Å, 1 Sn at 1.93 Å
O ×4 at 0.9081 0.1126 0.6938; neighbours 1 P at 1.51 Å, 1 Sn at 2.02 Å
O ×4 at 0.0076 0.1858 0.3072; neighbours 1 P at 1.55 Å, 1 Ta at 1.97 Å
O ×4 at 0.4005 0.4198 0.3071; neighbours 1 P at 1.54 Å, 1 Ta at 1.98 Å
O ×4 at 0.0851 0.8959 0.3077; neighbours 1 Si at 1.63 Å, 1 Ta at 1.90 Å
O ×4 at 0.8239 0.3068 0.3564; neighbours 1 Si at 1.58 Å, 1 Sn at 1.92 Å
O ×4 at 0.9335 0.5839 0.3603; neighbours 1 P at 1.51 Å, 1 Sn at 2.01 Å
O ×4 at 0.7424 0.6181 0.3598; neighbours 1 P at 1.51 Å, 1 Sn at 2.03 Å
O ×4 at 0.8419 0.6819 0.9752; neighbours 1 Si at 1.64 Å, 1 Ta at 1.89 Å
O ×4 at 0.7359 0.4191 0.9726; neighbours 1 P at 1.54 Å, 1 Ta at 1.98 Å
O ×4 at 0.9212 0.3910 0.9736; neighbours 1 P at 1.54 Å, 1 Ta at 1.98 Å
O ×4 at 0.1539 0.3035 0.0254; neighbours 1 P at 1.51 Å, 1 Sn at 2.01 Å
O ×4 at 0.2697 0.5772 0.0233; neighbours 1 Si at 1.58 Å, 1 Sn at 1.93 Å
O ×4 at 0.0754 0.6070 0.0275; neighbours 1 P at 1.51 Å, 1 Sn at 2.01 Å
O ×4 at 0.1730 0.6873 0.6388; neighbours 1 P at 1.53 Å, 1 Ta at 2.02 Å
O ×4 at 0.0672 0.4229 0.6406; neighbours 1 P at 1.54 Å, 1 Ta at 1.98 Å
O ×4 at 0.2528 0.3975 0.6420; neighbours 1 Si at 1.65 Å, 1 Ta at 1.86 Å
O ×4 at 0.0864 0.8976 0.5856; neighbours 1 P at 1.51 Å, 1 Sn at 2.05 Å, 1 Na at 2.47 Å
O ×4 at 0.0101 0.1844 0.5865; neighbours 1 P at 1.51 Å, 1 Sn at 2.06 Å, 1 Na at 2.47 Å
O ×4 at 0.4112 0.4271 0.5877; neighbours 1 Si at 1.59 Å, 1 Sn at 1.96 Å, 1 Na at 2.34 Å
O ×4 at 0.9218 0.1018 0.4128; neighbours 1 Si at 1.63 Å, 1 Ta at 1.94 Å, 1 Na at 2.43 Å
O ×4 at 0.9868 0.8183 0.4133; neighbours 1 P at 1.54 Å, 1 Ta at 2.01 Å, 1 Na at 2.53 Å
O ×4 at 0.5983 0.5604 0.4128; neighbours 1 P at 1.54 Å, 1 Ta at 2.00 Å, 1 Na at 2.60 Å
O ×4 at 0.9246 0.4016 0.2541; neighbours 1 P at 1.52 Å, 1 Sn at 2.06 Å, 1 Na at 2.48 Å
O ×4 at 0.8478 0.6785 0.2545; neighbours 1 P at 1.51 Å, 1 Sn at 2.04 Å, 1 Na at 2.50 Å
O ×4 at 0.7436 0.4292 0.2516; neighbours 1 Si at 1.59 Å, 1 Sn at 1.97 Å, 1 Na at 2.33 Å
O ×4 at 0.7515 0.6145 0.0794; neighbours 1 P at 1.55 Å, 1 Ta at 2.00 Å, 1 Na at 2.55 Å
O ×4 at 0.8185 0.3314 0.0791; neighbours 1 Si at 1.63 Å, 1 Ta at 1.95 Å, 1 Na at 2.44 Å
O ×4 at 0.9305 0.5653 0.0797; neighbours 1 P at 1.54 Å, 1 Ta at 2.00 Å, 1 Na at 2.56 Å
O ×4 at 0.2453 0.4001 0.9177; neighbours 1 Si at 1.60 Å, 1 Sn at 1.97 Å, 1 Na at 2.33 Å
O ×4 at 0.1703 0.6845 0.9207; neighbours 1 P at 1.51 Å, 1 Sn at 2.05 Å, 1 Na at 2.47 Å
O ×4 at 0.0682 0.4321 0.9215; neighbours 1 P at 1.51 Å, 1 Sn at 2.05 Å, 1 Na at 2.48 Å
O ×4 at 0.0889 0.6210 0.7467; neighbours 1 P at 1.53 Å, 1 Ta at 2.05 Å, 1 Na at 2.52 Å
O ×4 at 0.1523 0.3321 0.7461; neighbours 1 Si at 1.65 Å, 1 Ta at 1.90 Å, 1 Na at 2.48 Å
O ×4 at 0.2630 0.5759 0.7462; neighbours 1 P at 1.54 Å, 1 Ta at 2.01 Å, 1 Na at 2.55 Å
Volume 241.3 Å³ per formula unit, formation energy -4635 kJ/mol

---

## Crystal structures (±0.7 kcal/mol per atom)

### Na3TiSnSi2PO12
Space group P1 (No. 1), 120 atoms in the conventional cell
Cell: a = 8.820 Å, b = 8.822 Å, c = 21.737 Å, α = 89.55 °, β = 89.56 °, γ = 60.06 °
Na: neighbours 6 to 8 O at 2.29–3.02 Å
Ti: neighbours 6 O at 1.81–2.12 Å
Si: neighbours 4 O at 1.60–1.64 Å
Sn: neighbours 6 O at 1.94–2.16 Å
P: neighbours 4 O at 1.52–1.55 Å
O: neighbours 0 to 1 P at 1.52–1.55 Å, 0 to 1 Ti at 1.81–2.12 Å, 1 to 3 Na at 2.29–3.02 Å, 0 to 1 Si at 1.60–1.64 Å, 0 to 1 Sn at 1.94–2.16 Å
Volume 244.3 Å³ per formula unit, formation energy -1251 kcal/mol

---

### Na3Ti2Sn2SiP5O24
Space group P1 (No. 1), 111 atoms in the conventional cell
Cell: a = 8.583 Å, b = 8.583 Å, c = 21.978 Å, α = 90.03 °, β = 90.18 °, γ = 119.85 °
Na: neighbours 6 to 8 O at 2.27–3.01 Å
Ti: neighbours 6 O at 1.80–2.07 Å
Si: neighbours 4 O at 1.58–1.64 Å
Sn: neighbours 6 O at 1.93–2.08 Å
P: neighbours 4 O at 1.51–1.54 Å
O: neighbours 0 to 1 P at 1.51–1.54 Å, 0 to 1 Ti at 1.80–2.07 Å, 0 to 1 Sn at 1.93–2.08 Å, 0 to 2 Na at 2.27–3.01 Å, 0 to 1 Si at 1.58–1.64 Å
Volume 468.1 Å³ per formula unit, formation energy -2253 kcal/mol

---

### Na5Ti2Sn2Si3P3O24
Space group P1 (No. 1), 117 atoms in the conventional cell
Cell: a = 8.751 Å, b = 8.755 Å, c = 21.782 Å, α = 89.96 °, β = 89.91 °, γ = 60.11 °
Na: neighbours 6 to 9 O at 2.31–3.04 Å
Ti: neighbours 6 O at 1.82–2.15 Å
Si: neighbours 4 O at 1.59–1.65 Å
Sn: neighbours 6 O at 1.93–2.12 Å
P: neighbours 4 O at 1.51–1.55 Å
O: neighbours 0 to 1 P at 1.51–1.55 Å, 0 to 1 Ti at 1.82–2.15 Å, 0 to 3 Na at 2.31–3.04 Å, 0 to 1 Si at 1.59–1.65 Å, 0 to 1 Sn at 1.93–2.12 Å
Volume 482.3 Å³ per formula unit, formation energy -2416 kcal/mol

---

### Na2TiSnSiP2O12
Space group P1 (No. 1), 114 atoms in the conventional cell
Cell: a = 8.675 Å, b = 8.687 Å, c = 21.813 Å, α = 89.75 °, β = 89.81 °, γ = 60.17 °
Na: neighbours 6 to 8 O at 2.29–2.89 Å
Ti: neighbours 6 O at 1.78–2.11 Å
Si: neighbours 4 O at 1.59–1.65 Å
Sn: neighbours 6 O at 1.93–2.11 Å
P: neighbours 4 O at 1.51–1.54 Å
O: neighbours 0 to 1 P at 1.51–1.54 Å, 0 to 1 Ti at 1.78–2.11 Å, 0 to 2 Na at 2.29–2.89 Å, 0 to 1 Si at 1.59–1.65 Å, 0 to 1 Sn at 1.93–2.11 Å
Volume 237.7 Å³ per formula unit, formation energy -1168 kcal/mol